Crystal structures (calculated, from a machine-learned potential, ±0.05 eV per atom)

### CoLa3GaS7
Space group P6_3 (No. 173), 24 atoms in the conventional cell
Cell: a = 10.146 Å, c = 5.977 Å
La ×6 at 0.3730 0.2317 0.7205
Ga ×2 at 0.3333 0.6667 0.6399
Co ×2 at 0.0000 0.0000 0.4991
S ×6 at 0.0884 0.2308 0.7580
S ×6 at 0.5176 0.0969 0.9935
S ×2 at 0.3333 0.6667 0.0117
Volume 266.4 Å³ per formula unit, formation energy -22.11 eV per formula unit
Same arrangement of atoms: CoSm3GaSe7, NiLa3AlS7, CoSm3AlS7, CdLa3AlS7

### CH3As2F9
Space group P2_1/c (No. 14), 60 atoms in the conventional cell
Cell: a = 7.765 Å, b = 8.878 Å, c = 12.312 Å, β = 122.01 °
As ×4 at 0.6984 0.8019 0.9567
As ×4 at 0.8530 0.1514 0.6056
H ×4 at 0.5187 0.1375 0.4123
H ×4 at 0.6647 0.2967 0.4122
H ×4 at 0.2806 0.6084 0.1188
C ×4 at 0.6629 0.3233 0.9289
F ×4 at 0.3790 0.2829 0.1870
F ×4 at 0.9682 0.3065 0.6848
F ×4 at 0.2253 0.9196 0.3037
F ×4 at 0.9491 0.7347 0.5063
F ×4 at 0.0446 0.0371 0.6418
F ×4 at 0.7762 0.8792 0.1025
F ×4 at 0.6868 0.6252 0.0161
F ×4 at 0.5528 0.1693 0.0904
F ×4 at 0.2932 0.0272 0.1039
Volume 179.9 Å³ per formula unit, formation energy -25.66 eV per formula unit

### Na3Mg
Space group I4/mmm (No. 139), 8 atoms in the conventional cell
Cell: a = 5.090 Å, c = 9.940 Å
Na ×2 at 0.5000 0.5000 0.0000
Na ×4 at 0.5000 0.0000 0.7500
Mg ×2 at 0.5000 0.5000 0.5000
Volume 128.7 Å³ per formula unit, formation energy 0.33 eV per formula unit
Same arrangement of atoms: MgAl3, TcPt3, Pt3Sb, Fe3Au

### Mo3O8
Space group C2/m (No. 12), 44 atoms in the conventional cell
Cell: a = 10.752 Å, b = 5.704 Å, c = 9.891 Å, β = 114.69 °
Mo ×8 at 0.5100 0.7291 0.7270
Mo ×4 at 0.7236 0.5000 0.1997
O ×8 at 0.6175 0.7394 0.1341
O ×4 at 0.6058 0.5000 0.8777
O ×4 at 0.3975 0.0000 0.6408
O ×8 at 0.8782 0.2653 0.3582
O ×4 at 0.3582 0.5000 0.6380
O ×4 at 0.3649 0.0000 0.1323
Volume 137.8 Å³ per formula unit, formation energy -18.93 eV per formula unit

### CaAgP
Space group P-6m2 (No. 187), 3 atoms in the conventional cell
Cell: a = 4.262 Å, c = 4.022 Å
Ca ×1 at 0.3333 0.6667 0.5000
Ag ×1 at 0.6667 0.3333 0.0000
P ×1 at 0.0000 0.0000 0.0000
Volume 63.3 Å³ per formula unit, formation energy -2.12 eV per formula unit
Same arrangement of atoms: LaNiAs, CeNiSi, TbCuGe, NdCuSi

### Na2Al2H4Si3O12
Space group Fdd2 (No. 43), 184 atoms in the conventional cell
Cell: a = 18.249 Å, b = 18.407 Å, c = 6.605 Å
Na ×16 at 0.2720 0.9254 0.6486
Al ×16 at 0.3502 0.7818 0.7871
Si ×8 at 0.2500 0.7500 0.4221
Si ×16 at 0.2867 0.6629 0.0472
H ×16 at 0.3555 0.5787 0.5742
H ×16 at 0.0925 0.6546 0.2284
O ×16 at 0.2943 0.6956 0.2721
O ×16 at 0.3035 0.7976 0.5606
O ×16 at 0.4408 0.8261 0.8590
O ×16 at 0.2925 0.8357 0.9475
O ×16 at 0.3488 0.6949 0.8997
O ×16 at 0.1954 0.9735 0.9258
Volume 277.3 Å³ per formula unit, formation energy -49.88 eV per formula unit

### MgMn8O8F8
Space group P1 (No. 1), 25 atoms in the conventional cell
Cell: a = 4.830 Å, b = 4.878 Å, c = 12.200 Å, α = 86.58 °, β = 87.43 °, γ = 85.42 °
Mg ×1 at 0.5178 0.9808 0.1301
Mn ×1 at 0.0287 0.0228 0.9838
Mn ×1 at 0.9820 0.9977 0.2652
Mn ×1 at 0.0502 0.0636 0.5007
Mn ×1 at 0.9435 0.9406 0.7436
Mn ×1 at 0.5339 0.4763 0.6189
Mn ×1 at 0.0893 0.4898 0.1026
Mn ×1 at 0.5684 0.5281 0.3816
Mn ×1 at 0.5074 0.4314 0.8628
O ×1 at 0.8492 0.2269 0.3759
O ×1 at 0.8443 0.2072 0.6117
O ×1 at 0.8278 0.1881 0.8740
O ×1 at 0.7092 0.7577 0.2573
O ×1 at 0.6648 0.6306 0.7459
O ×1 at 0.3167 0.2547 0.9923
O ×1 at 0.3774 0.3449 0.4942
O ×1 at 0.1547 0.8634 0.1280
F ×1 at 0.7676 0.2576 0.1281
F ×1 at 0.7318 0.7665 0.0177
F ×1 at 0.7485 0.7306 0.4987
F ×1 at 0.2844 0.2595 0.2338
F ×1 at 0.3197 0.2435 0.7432
F ×1 at 0.2495 0.8265 0.3859
F ×1 at 0.2274 0.7943 0.6139
F ×1 at 0.2058 0.7306 0.8778
Volume 285.7 Å³ per formula unit, formation energy -59.56 eV per formula unit

### Co6O5F7
Space group P1 (No. 1), 18 atoms in the conventional cell
Cell: a = 4.522 Å, b = 5.476 Å, c = 7.592 Å, α = 87.48 °, β = 89.15 °, γ = 89.69 °
Co ×1 at 0.4443 0.5092 0.9918
Co ×1 at 0.5256 0.8155 0.6575
Co ×1 at 0.5489 0.1617 0.3450
Co ×1 at 0.9920 0.6792 0.3300
Co ×1 at 0.9928 0.3423 0.6637
Co ×1 at 0.9964 0.9910 0.0108
O ×1 at 0.8028 0.6326 0.5515
O ×1 at 0.7950 0.9657 0.2362
O ×1 at 0.7111 0.1355 0.5763
O ×1 at 0.2904 0.5310 0.7592
O ×1 at 0.1966 0.6968 0.1093
F ×1 at 0.7924 0.3021 0.9082
F ×1 at 0.6987 0.4645 0.2238
F ×1 at 0.6957 0.7929 0.8976
F ×1 at 0.2948 0.8816 0.4397
F ×1 at 0.3058 0.1979 0.1049
F ×1 at 0.2041 0.0305 0.7731
F ×1 at 0.2126 0.3699 0.4216
Volume 187.8 Å³ per formula unit, formation energy -29.75 eV per formula unit